Crystal structures (calculated, from a machine-learned potential, ±0.05 eV/atom)

### NbC
Space group P6_3/mmc (No. 194), 4 atoms in the conventional cell
Cell: a = 3.101 Å, c = 5.319 Å
Nb ×2 at 0.6667 0.3333 0.7500
C ×2 at 0.0000 0.0000 0.0000
Volume 22.1 Å³ per formula unit, formation energy -0.572 eV/atom
Same arrangement of atoms: TmTe

---

### NbC
Space group Pm-3m (No. 221), 2 atoms in the conventional cell
Cell: a = 2.772 Å
Nb ×1 at 0.0000 0.0000 0.0000
C ×1 at 0.5000 0.5000 0.5000
Volume 21.3 Å³ per formula unit, formation energy 0.322 eV/atom

---

### Nb2C
Space group Pnma (No. 62), 12 atoms in the conventional cell
Cell: a = 10.887 Å, b = 3.088 Å, c = 4.947 Å
Nb ×4 at 0.2959 0.7500 0.7371
Nb ×4 at 0.5451 0.2500 0.7528
C ×4 at 0.3756 0.2500 0.9921
Volume 41.6 Å³ per formula unit, formation energy -0.598 eV/atom

---

### NbC
Space group P6_3/mmc (No. 194), 4 atoms in the conventional cell
Cell: a = 3.689 Å, c = 4.414 Å
Nb ×2 at 0.3333 0.6667 0.2500
C ×2 at 0.3333 0.6667 0.7500
Volume 26.0 Å³ per formula unit, formation energy -0.438 eV/atom
Same arrangement of atoms: TcB

---

Crystal structure (±0.05 eV per atom)

Nb6C5
Space group C2/m (No. 12), 22 atoms in the conventional cell
Cell: a = 5.457 Å, b = 9.444 Å, c = 5.453 Å, β = 109.62 °
Nb ×4; neighbours 5 C at 2.11–2.23 Å, 12 Nb at 3.07–3.31 Å
Nb ×8; neighbours 5 C at 2.14–2.26 Å, 12 Nb at 3.07–3.31 Å
C ×2; neighbours 6 Nb at 2.11–2.26 Å
C ×4; neighbours 6 Nb at 2.20 Å
C ×4; neighbours 6 Nb at 2.14–2.26 Å
Volume 132.4 Å³ per formula unit, formation energy -7.91 eV per formula unit